Reactions of solids, 0 K (calculated, from a machine-learned potential)

2 CoO + As2O3 = Co2As2O5
Formation energies (kJ/mol): CoO -232.45; As2O3 -665.38; Co2As2O5 -1184.73.
ΔE = 1×(-1184.73) − 2×(-232.45) − 1×(-665.38) ≈ -54 ± 14 kJ/mol

As2O5 + B2O3 = 2 BAsO4
Formation energies (kJ/mol): As2O5 -913; B2O3 -1295; BAsO4 -1140.
ΔE = 2×(-1140) − 1×(-913) − 1×(-1295) = -72 ± 19 kJ/mol

3 SiS2 + 2 Nd2S3 = Nd4Si3S12
Formation energies (kJ/mol): SiS2 -228; Nd2S3 -1168; Nd4Si3S12 -3085.
ΔE = 1×(-3085) − 3×(-228) − 2×(-1168) = -65 ± 40 kJ/mol

As2O5 + Tl2O3 = 2 TlAsO4
Formation energies (kJ/mol): As2O5 -912.6; Tl2O3 -409.0; TlAsO4 -712.2.
ΔE = 2×(-712.2) − 1×(-912.6) − 1×(-409.0) ≈ -103 ± 19 kJ/mol

Fe2O3 + 3 La2O3 = 2 La3FeO6
Formation energies (kJ/mol): Fe2O3 -830; La2O3 -1792; La3FeO6 -3150.
ΔE = 2×(-3150) − 1×(-830) − 3×(-1792) = -94 ± 30 kJ/mol

5 SrF2 + 3 CrF3 = Sr5Cr3F19
Formation energies (kJ/mol): SrF2 -1232; CrF3 -1148; Sr5Cr3F19 -9618.
ΔE = 1×(-9618) − 5×(-1232) − 3×(-1148) = -14 ± 19 kJ/mol

3 BaI2 + YI3 = Ba3YI9
Formation energies (kJ/mol): BaI2 -610.2; YI3 -631.4; Ba3YI9 -2402.7.
ΔE = 1×(-2402.7) − 3×(-610.2) − 1×(-631.4) ≈ 59 ± 9 kJ/mol

Fe2O3 + 2 Cs2O = Cs4Fe2O5
Formation energies (kJ/mol): Fe2O3 -830.3; Cs2O -339.2; Cs4Fe2O5 -1799.1.
ΔE = 1×(-1799.1) − 1×(-830.3) − 2×(-339.2) ≈ -290 ± 18 kJ/mol

PbO + 2 Cs2O = Cs4PbO3
Formation energies (kJ/mol): PbO -217.4; Cs2O -339.2; Cs4PbO3 -1029.2.
ΔE = 1×(-1029.2) − 1×(-217.4) − 2×(-339.2) ≈ -133 ± 13 kJ/mol

Al2Te3 + 3 K2Te = 2 K3AlTe3
Formation energies (kJ/mol): Al2Te3 -273; K2Te -343; K3AlTe3 -747.
ΔE = 2×(-747) − 1×(-273) − 3×(-343) = -192 ± 40 kJ/mol


CoXO2 in R-3m (No. 166): X = Cu, Ag and Au (±3 kJ/mol per atom)

| compound | a (Å) | c (Å) | volume per formula unit (Å³) | X–O distance (Å) | formation energy from the elements (kJ/mol) |
| --- | --- | --- | --- | --- | --- |
| CoCuO2 | 2.835 | 16.846 | 39.1 | 1.84 | -434 |
| CoAgO2 | 2.858 | 18.245 | 43.0 | 2.09 | -370 |
| CoAuO2 | 2.877 | 18.042 | 43.1 | 2.06 | -337 |


Relaxed crystal structures (±0.03 eV/atom)

CoO2
Space group P1 (No. 1), 90 atoms in the conventional cell
Cell: a = 9.891 Å, b = 10.161 Å, c = 10.462 Å, α = 95.50 °, β = 90.07 °, γ = 93.84 °
Co: neighbours 4 to 6 O at 1.69–2.34 Å
O: neighbours 0 to 4 Co at 1.69–2.34 Å, 0 to 2 O at 1.21–1.45 Å
Volume 34.8 Å³ per formula unit, formation energy -0.685 eV/atom

CoO
Space group P1 (No. 1), 80 atoms in the conventional cell
Cell: a = 9.192 Å, b = 10.274 Å, c = 10.910 Å, α = 98.86 °, β = 92.42 °, γ = 95.22 °
Co: neighbours 3 to 5 O at 1.81–2.25 Å, 0 to 1 Co at 2.58 Å
O: neighbours 3 to 5 Co at 1.81–2.25 Å
Volume 25.3 Å³ per formula unit, formation energy -0.991 eV/atom

CoO
Space group P6_3mc (No. 186), 4 atoms in the conventional cell
Cell: a = 3.251 Å, c = 5.179 Å
Co ×2 at 0.3333 0.6667 0.0038; neighbours 4 O at 1.97 Å
O ×2 at 0.3333 0.6667 0.6212; neighbours 4 Co at 1.97 Å
Volume 23.7 Å³ per formula unit, formation energy -1.205 eV/atom


Relaxed crystal structures (±0.7 kcal/mol per atom)

CoO2
Space group P1 (No. 1), 90 atoms in the conventional cell
Cell: a = 9.868 Å, b = 10.254 Å, c = 10.576 Å, α = 99.44 °, β = 100.91 °, γ = 94.91 °
Co: neighbours 4 to 6 O at 1.71–2.26 Å, 0 to 1 Co at 2.44–2.48 Å
O: neighbours 0 to 5 Co at 1.71–2.26 Å, 0 to 2 O at 1.20–1.46 Å
Volume 34.3 Å³ per formula unit, formation energy −51 kcal/mol

CoP3O9
Space group P2_12_12_1 (No. 19), 52 atoms in the conventional cell
Cell: a = 8.295 Å, b = 8.382 Å, c = 8.473 Å
Co ×4; neighbours 6 O at 1.93–2.04 Å
P ×4; neighbours 4 O at 1.49–1.58 Å
P ×4; neighbours 4 O at 1.48–1.60 Å
P ×4; neighbours 4 O at 1.48–1.59 Å
O ×4; neighbours 1 P at 1.49 Å, 1 Co at 1.95 Å
O ×4; neighbours 1 P at 1.48 Å, 1 Co at 2.04 Å
O ×4; neighbours 2 P at 1.58 Å
O ×4; neighbours 1 P at 1.49 Å, 1 Co at 1.93 Å
O ×4; neighbours 1 P at 1.49 Å, 1 Co at 1.98 Å
O ×4; neighbours 1 P at 1.48 Å, 1 Co at 1.98 Å
O ×4; neighbours 2 P at 1.58 Å
O ×4; neighbours 2 P at 1.58 Å
O ×4; neighbours 1 P at 1.49 Å, 1 Co at 1.99 Å
Volume 147.3 Å³ per formula unit, formation energy −648 kcal/mol

Co3P4O14
Space group P-1 (No. 2), 42 atoms in the conventional cell
Cell: a = 5.212 Å, b = 6.292 Å, c = 16.195 Å, α = 89.60 °, β = 87.04 °, γ = 73.75 °
Co ×2; neighbours 5 O at 1.97–2.09 Å
Co ×2; neighbours 6 O at 1.89–2.12 Å
Co ×2; neighbours 6 O at 2.04–2.24 Å
P ×2; neighbours 4 O at 1.51–1.58 Å
P ×2; neighbours 4 O at 1.50–1.60 Å
P ×2; neighbours 4 O at 1.49–1.59 Å
P ×2; neighbours 4 O at 1.48–1.61 Å
O ×2; neighbours 1 P at 1.52 Å, 2 Co at 2.04–2.09 Å
O ×2; neighbours 1 P at 1.53 Å, 2 Co at 2.05–2.08 Å
O ×2; neighbours 1 P at 1.52 Å, 2 Co at 2.07 Å
O ×2; neighbours 1 P at 1.48 Å, 1 Co at 1.96 Å
O ×2; neighbours 1 P at 1.52 Å, 2 Co at 2.03–2.13 Å
O ×2; neighbours 1 P at 1.49 Å, 1 Co at 1.94 Å
O ×2; neighbours 1 P at 1.50 Å, 1 Co at 1.97 Å
O ×2; neighbours 1 P at 1.53 Å, 2 Co at 2.06–2.12 Å
O ×2; neighbours 1 P at 1.51 Å, 1 Co at 1.89 Å
O ×2; neighbours 2 P at 1.59 Å
O ×2; neighbours 2 P at 1.58 Å
O ×2; neighbours 1 O at 1.47 Å, 1 P at 1.61 Å
O ×2; neighbours 1 P at 1.53 Å, 2 Co at 2.05–2.24 Å
O ×2; neighbours 1 P at 1.49 Å, 1 Co at 1.98 Å
Volume 254.6 Å³ per formula unit, formation energy −994 kcal/mol

CoPO4
Space group P2_1/c (No. 14), 72 atoms in the conventional cell
Cell: a = 8.743 Å, b = 8.222 Å, c = 17.432 Å, β = 118.90 °
Co ×4; neighbours 4 O at 1.83–1.85 Å
Co ×4; neighbours 4 O at 1.83 Å
Co ×4; neighbours 4 O at 1.83 Å
P ×4; neighbours 4 O at 1.53 Å
P ×4; neighbours 4 O at 1.53 Å
P ×4; neighbours 4 O at 1.53 Å
O ×4; neighbours 1 P at 1.53 Å, 1 Co at 1.84 Å
O ×4; neighbours 1 P at 1.53 Å, 1 Co at 1.85 Å
O ×4; neighbours 1 P at 1.53 Å, 1 Co at 1.84 Å
O ×4; neighbours 1 P at 1.53 Å, 1 Co at 1.85 Å
O ×4; neighbours 1 P at 1.53 Å, 1 Co at 1.83 Å
O ×4; neighbours 1 P at 1.53 Å, 1 Co at 1.83 Å
O ×4; neighbours 1 P at 1.54 Å, 1 Co at 1.83 Å
O ×4; neighbours 1 P at 1.53 Å, 1 Co at 1.83 Å
O ×4; neighbours 1 P at 1.53 Å, 1 Co at 1.85 Å
O ×4; neighbours 1 P at 1.54 Å, 1 Co at 1.83 Å
O ×4; neighbours 1 P at 1.53 Å, 1 Co at 1.83 Å
O ×4; neighbours 1 P at 1.53 Å, 1 Co at 1.84 Å
Volume 91.4 Å³ per formula unit, formation energy −259 kcal/mol


Average Mg voltages between lowest structures, 0 K (±0.13 V)

| composition without Mg | step | Mg per unit of it | voltage against Mg metal (V) |
| --- | --- | --- | --- |
| CoNi4O8 | CoNi4O8 to MgCoNi4O8 | 0 to 1 | 3.23 |
| CoO2 | MgCo2O4 to MgCoO2 | 0.5 to 1 | 2.18 |
| CoPO4 | CoPO4 to MgCo2P2O8 | 0 to 0.5 | 3.86 |


Crystal structures of CoO2 (±1.9 kJ/mol)

a) R-3m, 29.2 Å³ per formula unit, energy above the lowest 23.9 kJ/mol; a = 2.799 Å, c = 25.863 Å
   Co: 6 O at 1.87 Å
   O: 3 Co at 1.87 Å
b) P3m1, 30.7 Å³ per formula unit, energy above the lowest 35.8 kJ/mol; a = 5.587 Å, c = 13.630 Å
   Co: 4 to 6 O at 1.79–1.94 Å
   O: 2 to 4 Co at 1.79–1.94 Å
c) P1, 32.0 Å³ per formula unit, energy above the lowest 71.4 kJ/mol; a = 9.021 Å, b = 10.174 Å, c = 10.562 Å, α = 84.9 °, β = 84.1 °, γ = 86.5 °
   Co: 4 to 7 O at 1.71–2.52 Å, 0 to 2 Co at 2.48–2.55 Å
   O: 0 to 1 O at 1.21–1.45 Å, 0 to 4 Co at 1.71–2.52 Å
d) Pnnm, 25.5 Å³ per formula unit, energy above the lowest 0.0 kJ/mol; a = 4.101 Å, b = 4.384 Å, c = 2.832 Å
   Co: 6 O at 1.84 Å
   O: 3 Co at 1.84 Å
e) Cmce, 29.6 Å³ per formula unit, energy above the lowest 24.7 kJ/mol; a = 2.807 Å, b = 4.833 Å, c = 8.728 Å
   Co: 6 O at 1.86 Å
   O: 3 Co at 1.86 Å
f) P1, 34.8 Å³ per formula unit, energy above the lowest 84.6 kJ/mol; a = 9.891 Å, b = 10.161 Å, c = 10.462 Å, α = 95.5 °, β = 90.1 °, γ = 93.8 °
   Co: 4 to 6 O at 1.69–2.34 Å
   O: 0 to 4 Co at 1.69–2.34 Å, 0 to 2 O at 1.21–1.45 Å
g) C2/c, 31.5 Å³ per formula unit, energy above the lowest 28.0 kJ/mol; a = 2.797 Å, b = 4.845 Å, c = 9.296 Å, β = 90.4 °
   Co: 6 O at 1.86 Å
   O: 3 Co at 1.86 Å
h) P-1, 77.6 Å³ per formula unit, energy above the lowest 36.9 kJ/mol; a = 2.792 Å, b = 2.793 Å, c = 11.524 Å, α = 89.8 °, β = 85.7 °, γ = 60.0 °
   Co: 6 O at 1.87 Å
   O: 3 Co at 1.87 Å


Mixtures of solids and their lowest-energy products at 0 K

CoO + ZnO: no products of lower energy found

IrI3 + ThI4: no products of lower energy found

OsCl4 + HfCl4: no products of lower energy found


3 CoO + Tl2O -> 2 Tl + Co3O4
Formation energies (kJ/mol): CoO -232.4; Tl2O -162.5; Tl 0.0; Co3O4 -927.0.
ΔE = 2×(0.0) + 1×(-927.0) − 3×(-232.4) − 1×(-162.5) ≈ -67 ± 17 kJ/mol

MoSe2 + ThSe2: no products of lower energy found

InBr3 + 3 Cs -> In + 3 CsBr
Formation energies (kJ/mol): InBr3 -381; Cs 0; In 0; CsBr -400.
ΔE = 1×(0) + 3×(-400) − 1×(-381) − 3×(0) = -819 ± 13 kJ/mol

CaSe + Tb: no products of lower energy found

AgBr + EuBr2: no products of lower energy found

InI3 + BeI2: no products of lower energy found

3 SmF3 + Pr -> PrF3 + 3 SmF2
Formation energies (kJ/mol): SmF3 -1693; Pr 0; PrF3 -1700; SmF2 -1181.
ΔE = 1×(-1700) + 3×(-1181) − 3×(-1693) − 1×(0) = -164 ± 20 kJ/mol

LiBr + In: no products of lower energy found

BiBr3 + YbBr3: no products of lower energy found

NdN + ErN: no products of lower energy found